# Relaxed crystal structure (calculated, ±3 kJ/mol per atom)

### Dy2TiO5
Space group Pnma (No. 62), 32 atoms in the conventional cell
Cell: a = 10.311 Å, b = 3.689 Å, c = 11.218 Å
Dy ×4 at 0.6364 0.7500 0.4435; neighbours 7 O at 2.30–2.35 Å
Dy ×4 at 0.8848 0.2500 0.2771; neighbours 7 O at 2.27–2.38 Å
Ti ×4 at 0.6739 0.7500 0.1192; neighbours 5 O at 1.77–1.95 Å
O ×4 at 0.7246 0.7500 0.9567; neighbours 1 Ti at 1.90 Å, 3 Dy at 2.31–2.34 Å
O ×4 at 0.9938 0.7500 0.8950; neighbours 4 Dy at 2.30–2.35 Å
O ×4 at 0.7655 0.7500 0.6165; neighbours 2 Ti at 1.95 Å, 2 Dy at 2.35–2.38 Å
O ×4 at 0.5066 0.7500 0.1537; neighbours 1 Ti at 1.77 Å, 2 Dy at 2.36 Å
O ×4 at 0.7564 0.7500 0.2705; neighbours 1 Ti at 1.90 Å, 3 Dy at 2.27–2.30 Å
Volume 106.7 Å³ per formula unit, formation energy -2882 kJ/mol

* * *

# Relaxed crystal structures (±0.7 kcal/mol per atom)

Dy2WO6
Space group P2_12_12_1 (No. 19), 36 atoms in the conventional cell
Cell: a = 5.209 Å, b = 9.029 Å, c = 9.892 Å
Dy ×4; neighbours 9 O at 2.23–3.22 Å
Dy ×4; neighbours 7 O at 2.28–2.39 Å
W ×4; neighbours 6 O at 1.84–2.01 Å
O ×4; neighbours 1 W at 1.94 Å, 3 Dy at 2.23–3.22 Å
O ×4; neighbours 1 W at 1.84 Å, 2 Dy at 2.30 Å
O ×4; neighbours 1 W at 1.90 Å, 3 Dy at 2.33–3.15 Å
O ×4; neighbours 1 W at 1.88 Å, 2 Dy at 2.31 Å
O ×4; neighbours 1 W at 1.96 Å, 3 Dy at 2.28–2.53 Å
O ×4; neighbours 1 W at 2.01 Å, 3 Dy at 2.29–2.37 Å
Volume 116.3 Å³ per formula unit, formation energy -680 kcal/mol

DyWO4
Space group I4_1/a (No. 88), 24 atoms in the conventional cell
Cell: a = 5.215 Å, c = 10.970 Å
Dy ×4; neighbours 8 O at 2.30–2.41 Å
W ×4; neighbours 4 O at 1.86 Å
O ×16; neighbours 1 W at 1.86 Å, 2 Dy at 2.30–2.41 Å
Volume 74.6 Å³ per formula unit, formation energy -396 kcal/mol
Same arrangement of atoms: TiSiO4, GdAsO4, CeNbO4, AgIO4

DyYO3
Space group P6_3cm (No. 185), 30 atoms in the conventional cell
Cell: a = 6.392 Å, c = 12.581 Å
Dy ×6; neighbours 5 O at 2.17–2.20 Å
Y ×4; neighbours 7 O at 2.34–2.55 Å
Y ×2; neighbours 7 O at 2.27–2.46 Å
O ×6; neighbours 1 Dy at 2.20 Å, 3 Y at 2.27–2.36 Å
O ×6; neighbours 1 Dy at 2.18 Å, 3 Y at 2.34–2.46 Å
O ×4; neighbours 3 Dy at 2.17 Å, 1 Y at 2.55 Å
O ×2; neighbours 3 Dy at 2.18 Å, 1 Y at 2.43 Å
Volume 74.2 Å³ per formula unit, formation energy -443 kcal/mol
Same arrangement of atoms: MnInO3, ErInO3, TlMnO3, HoErO3

Dy3Y5O12
Space group P1 (No. 1), 40 atoms in the conventional cell
Cell: a = 9.169 Å, b = 9.170 Å, c = 9.171 Å, α = 109.46 °, β = 109.47 °, γ = 109.48 °
Dy ×1; neighbours 6 O at 2.24–2.33 Å
Dy ×1; neighbours 6 O at 2.24–2.33 Å
Dy ×1; neighbours 6 O at 2.24–2.33 Å
Dy ×1; neighbours 6 O at 2.24–2.33 Å
Dy ×1; neighbours 6 O at 2.24–2.33 Å
Dy ×1; neighbours 6 O at 2.24–2.33 Å
Y ×1; neighbours 6 O at 2.24–2.33 Å
Y ×1; neighbours 6 O at 2.28 Å
Y ×1; neighbours 6 O at 2.24–2.33 Å
Y ×1; neighbours 6 O at 2.24–2.33 Å
Y ×1; neighbours 6 O at 2.24–2.32 Å
Y ×1; neighbours 6 O at 2.27 Å
Y ×1; neighbours 6 O at 2.27 Å
Y ×1; neighbours 6 O at 2.24–2.33 Å
Y ×1; neighbours 6 O at 2.24–2.33 Å
Y ×1; neighbours 6 O at 2.27 Å
O ×1; neighbours 1 Dy at 2.24 Å, 3 Y at 2.27–2.33 Å
O ×1; neighbours 1 Dy at 2.24 Å, 3 Y at 2.27–2.33 Å
O ×1; neighbours 3 Dy at 2.24–2.33 Å, 1 Y at 2.28 Å
O ×1; neighbours 3 Y at 2.24–2.33 Å, 1 Dy at 2.27 Å
O ×1; neighbours 2 Dy at 2.24–2.27 Å, 2 Y at 2.28–2.33 Å
O ×1; neighbours 4 Y at 2.24–2.33 Å
O ×1; neighbours 1 Dy at 2.24 Å, 3 Y at 2.27–2.33 Å
O ×1; neighbours 1 Dy at 2.24 Å, 3 Y at 2.27–2.33 Å
O ×1; neighbours 3 Y at 2.24–2.32 Å, 1 Dy at 2.27 Å
O ×1; neighbours 3 Y at 2.24–2.28 Å, 1 Dy at 2.33 Å
O ×1; neighbours 3 Y at 2.24–2.32 Å, 1 Dy at 2.27 Å
O ×1; neighbours 2 Dy at 2.24–2.33 Å, 2 Y at 2.27 Å
O ×1; neighbours 2 Y at 2.24–2.28 Å, 2 Dy at 2.27–2.33 Å
O ×1; neighbours 2 Dy at 2.24–2.33 Å, 2 Y at 2.27 Å
O ×1; neighbours 2 Y at 2.24–2.28 Å, 2 Dy at 2.27–2.33 Å
O ×1; neighbours 3 Y at 2.24–2.28 Å, 1 Dy at 2.33 Å
O ×1; neighbours 3 Y at 2.24–2.28 Å, 1 Dy at 2.33 Å
O ×1; neighbours 2 Y at 2.24–2.28 Å, 2 Dy at 2.27–2.33 Å
O ×1; neighbours 3 Y at 2.24–2.33 Å, 1 Dy at 2.27 Å
O ×1; neighbours 2 Dy at 2.24–2.27 Å, 2 Y at 2.28–2.33 Å
O ×1; neighbours 3 Dy at 2.25–2.33 Å, 1 Y at 2.28 Å
O ×1; neighbours 4 Y at 2.24–2.33 Å
O ×1; neighbours 2 Dy at 2.24–2.33 Å, 2 Y at 2.27 Å
O ×1; neighbours 3 Dy at 2.25–2.33 Å, 1 Y at 2.28 Å
Volume 296.8 Å³ per formula unit, formation energy -1823 kcal/mol

Dy11Y5O24
Space group P1 (No. 1), 40 atoms in the conventional cell
Cell: a = 9.177 Å, b = 9.177 Å, c = 9.177 Å, α = 109.46 °, β = 109.47 °, γ = 109.48 °
Dy ×1; neighbours 6 O at 2.25–2.33 Å
Dy ×1; neighbours 6 O at 2.28 Å
Dy ×1; neighbours 6 O at 2.28 Å
Dy ×1; neighbours 6 O at 2.24–2.33 Å
Dy ×1; neighbours 6 O at 2.28 Å
Dy ×1; neighbours 6 O at 2.24–2.33 Å
Dy ×1; neighbours 6 O at 2.24–2.33 Å
Dy ×1; neighbours 6 O at 2.24–2.33 Å
Dy ×1; neighbours 6 O at 2.24–2.33 Å
Dy ×1; neighbours 6 O at 2.24–2.33 Å
Dy ×1; neighbours 6 O at 2.24–2.33 Å
Y ×1; neighbours 6 O at 2.28 Å
Y ×1; neighbours 6 O at 2.24–2.33 Å
Y ×1; neighbours 6 O at 2.24–2.33 Å
Y ×1; neighbours 6 O at 2.24–2.33 Å
Y ×1; neighbours 6 O at 2.24–2.33 Å
O ×1; neighbours 2 Y at 2.24–2.33 Å, 2 Dy at 2.27 Å
O ×1; neighbours 3 Y at 2.24–2.33 Å, 1 Dy at 2.27 Å
O ×1; neighbours 3 Dy at 2.24–2.33 Å, 1 Y at 2.28 Å
O ×1; neighbours 1 Y at 2.24 Å, 3 Dy at 2.27–2.33 Å
O ×1; neighbours 3 Dy at 2.24–2.33 Å, 1 Y at 2.27 Å
O ×1; neighbours 2 Y at 2.24–2.27 Å, 2 Dy at 2.28–2.33 Å
O ×1; neighbours 3 Dy at 2.25–2.28 Å, 1 Y at 2.33 Å
O ×1; neighbours 3 Dy at 2.24–2.28 Å, 1 Y at 2.33 Å
O ×1; neighbours 2 Dy at 2.24–2.28 Å, 2 Y at 2.26–2.33 Å
O ×1; neighbours 2 Dy at 2.24–2.28 Å, 2 Y at 2.27–2.33 Å
O ×1; neighbours 3 Dy at 2.25–2.28 Å, 1 Y at 2.33 Å
O ×1; neighbours 2 Dy at 2.24–2.27 Å, 2 Y at 2.28–2.33 Å
O ×1; neighbours 3 Dy at 2.24–2.33 Å, 1 Y at 2.27 Å
O ×1; neighbours 2 Dy at 2.24–2.33 Å, 2 Y at 2.27 Å
O ×1; neighbours 4 Dy at 2.25–2.33 Å
O ×1; neighbours 4 Dy at 2.25–2.33 Å
O ×1; neighbours 1 Y at 2.24 Å, 3 Dy at 2.27–2.33 Å
O ×1; neighbours 1 Y at 2.24 Å, 3 Dy at 2.27–2.33 Å
O ×1; neighbours 1 Y at 2.24 Å, 3 Dy at 2.27–2.33 Å
O ×1; neighbours 4 Dy at 2.25–2.33 Å
O ×1; neighbours 3 Y at 2.24–2.28 Å, 1 Dy at 2.33 Å
O ×1; neighbours 3 Dy at 2.24–2.33 Å, 1 Y at 2.27 Å
O ×1; neighbours 4 Dy at 2.24–2.33 Å
O ×1; neighbours 3 Dy at 2.24–2.33 Å, 1 Y at 2.28 Å
Volume 595.0 Å³ per formula unit, formation energy -3612 kcal/mol

Dy29Y3O48
Space group P1 (No. 1), 80 atoms in the conventional cell
Cell: a = 9.178 Å, b = 9.178 Å, c = 14.987 Å, α = 89.99 °, β = 89.99 °, γ = 70.53 °
Dy: neighbours 6 O at 2.24–2.33 Å
Y: neighbours 6 O at 2.24–2.33 Å
O: neighbours 2 to 4 Dy at 2.24–2.33 Å, 0 to 2 Y at 2.24–2.33 Å
Volume 1190.3 Å³ per formula unit, formation energy -7176 kcal/mol